# Crystal structures (calculated, from a machine-learned potential, ±5 kJ/mol per atom)

### SrP3
Space group C2/m (No. 12), 16 atoms in the conventional cell
Cell: a = 9.150 Å, b = 7.263 Å, c = 5.638 Å, β = 113.32 °
Sr ×4 at 0.1620 0.5000 0.8512
P ×4 at 0.4901 0.5000 0.6928
P ×8 at 0.1398 0.2567 0.3188
Volume 86.0 Å³ per formula unit, formation energy -292 kJ/mol

### Li3V3P8O29
Space group P1 (No. 1), 86 atoms in the conventional cell
Cell: a = 9.495 Å, b = 9.516 Å, c = 14.260 Å, α = 85.64 °, β = 86.27 °, γ = 60.68 °
Li: neighbours 3 to 4 O at 1.83–2.19 Å
V: neighbours 6 O at 1.73–2.07 Å
P: neighbours 4 O at 1.45–1.63 Å
O: neighbours 1 to 2 P at 1.45–1.63 Å, 0 to 2 Li at 1.83–2.19 Å, 0 to 1 V at 1.73–2.07 Å
Volume 559.8 Å³ per formula unit, formation energy -9747 kJ/mol